# Crystal structures (calculated, from a machine-learned potential, ±0.05 eV per atom)

Li5Mn3CrP4O16
Space group P1 (No. 1), 29 atoms in the conventional cell
Cell: a = 4.757 Å, b = 6.211 Å, c = 10.530 Å, α = 87.41 °, β = 87.74 °, γ = 89.44 °
Li ×1 at 0.9921 0.9733 0.9977
Li ×1 at 0.9799 0.4931 0.0023
Li ×1 at 0.3600 0.5595 0.3476
Li ×1 at 0.5566 0.9865 0.5170
Li ×1 at 0.6006 0.5146 0.5586
Mn ×1 at 0.0612 0.2417 0.7236
Mn ×1 at 0.4462 0.2035 0.2095
Mn ×1 at 0.5497 0.7496 0.7945
Cr ×1 at 0.8856 0.7931 0.2801
P ×1 at 0.1325 0.7529 0.6011
P ×1 at 0.4027 0.7249 0.0868
P ×1 at 0.6013 0.2378 0.9075
P ×1 at 0.8923 0.2791 0.4125
O ×1 at 0.2550 0.7669 0.4649
O ×1 at 0.2088 0.2782 0.3881
O ×1 at 0.2584 0.9439 0.6700
O ×1 at 0.2569 0.5469 0.6680
O ×1 at 0.2696 0.9224 0.1530
O ×1 at 0.2982 0.5237 0.1654
O ×1 at 0.2824 0.2334 0.9040
O ×1 at 0.2709 0.7234 0.9552
O ×1 at 0.7122 0.2324 0.0432
O ×1 at 0.7221 0.7346 0.0744
O ×1 at 0.7341 0.4386 0.8362
O ×1 at 0.7415 0.0436 0.8406
O ×1 at 0.7516 0.4933 0.3708
O ×1 at 0.7509 0.0984 0.3424
O ×1 at 0.8111 0.7544 0.6116
O ×1 at 0.8099 0.2425 0.5556
Volume 310.5 Å³ per formula unit, formation energy -71.12 eV per formula unit

Na2CuYCl6
Space group Fm-3m (No. 225), 40 atoms in the conventional cell
Cell: a = 10.161 Å
Na ×8 at 0.7500 0.2500 0.7500
Y ×4 at 0.5000 0.0000 0.0000
Cu ×4 at 0.0000 0.0000 0.0000
Cl ×24 at 0.7547 0.0000 0.0000
Volume 262.3 Å³ per formula unit, formation energy -18.96 eV per formula unit

Na6TlSb4
Space group C2/c (No. 15), 88 atoms in the conventional cell
Cell: a = 14.573 Å, b = 10.565 Å, c = 17.582 Å, β = 113.05 °
Tl ×8 at 0.4152 0.8697 0.1722
Sb ×8 at 0.3973 0.1049 0.0715
Sb ×8 at 0.4164 0.6343 0.0862
Sb ×8 at 0.2384 0.8851 0.2193
Sb ×8 at 0.2934 0.4042 0.9037
Na ×8 at 0.1908 0.6643 0.0473
Na ×8 at 0.3081 0.3744 0.1000
Na ×8 at 0.3813 0.6151 0.2560
Na ×8 at 0.1106 0.6379 0.2312
Na ×8 at 0.0219 0.8799 0.0674
Na ×8 at 0.5780 0.8543 0.0979
Volume 311.4 Å³ per formula unit, formation energy -3.93 eV per formula unit

Li4Fe5Nb3O16
Space group P1 (No. 1), 28 atoms in the conventional cell
Cell: a = 5.989 Å, b = 5.991 Å, c = 9.677 Å, α = 90.02 °, β = 90.14 °, γ = 119.83 °
Li ×1 at 0.3068 0.6706 0.0980
Li ×1 at 0.0215 0.0078 0.0006
Li ×1 at 0.9659 0.0118 0.5113
Li ×1 at 0.6703 0.3445 0.6139
Nb ×1 at 0.1870 0.8301 0.7735
Nb ×1 at 0.3362 0.1336 0.3006
Nb ×1 at 0.7912 0.6654 0.2700
Fe ×1 at 0.1847 0.3382 0.7899
Fe ×1 at 0.3392 0.6371 0.5131
Fe ×1 at 0.6713 0.8168 0.7946
Fe ×1 at 0.8416 0.1907 0.2814
Fe ×1 at 0.6866 0.3218 0.9910
O ×1 at 0.1733 0.3088 0.4003
O ×1 at 0.4882 0.5211 0.6704
O ×1 at 0.3343 0.6739 0.8990
O ×1 at 0.0070 0.9967 0.6919
O ×1 at 0.0117 0.9984 0.1841
O ×1 at 0.6759 0.8392 0.3958
O ×1 at 0.0352 0.5191 0.6661
O ×1 at 0.4846 0.9702 0.6623
O ×1 at 0.8489 0.1588 0.9024
O ×1 at 0.1506 0.8258 0.3982
O ×1 at 0.5012 0.0479 0.1567
O ×1 at 0.9441 0.4960 0.1555
O ×1 at 0.6605 0.3585 0.3980
O ×1 at 0.3407 0.1591 0.8993
O ×1 at 0.4905 0.4880 0.1700
O ×1 at 0.8506 0.6704 0.9027
Volume 301.2 Å³ per formula unit, formation energy -61.87 eV per formula unit